Crystal structures (computed, machine-learned potential, ±5 kJ/mol per atom)

### Sc2PdAl
Space group Fm-3m (No. 225), 16 atoms in the conventional cell
Cell: a = 6.677 Å
Sc ×8 at 0.7500 0.7500 0.2500; neighbours 4 Pd at 2.89 Å, 4 Al at 2.89 Å, 6 Sc at 3.34 Å
Al ×4 at 0.5000 0.0000 0.0000; neighbours 8 Sc at 2.89 Å
Pd ×4 at 0.5000 0.0000 0.5000; neighbours 8 Sc at 2.89 Å
Volume 74.4 Å³ per formula unit, formation energy -250 kJ/mol
Same arrangement of atoms: La2AgTl, BeRh2Si, Gd2AgGa, Yb2TlSn

### TbPdAl
Space group Pnma (No. 62), 12 atoms in the conventional cell
Cell: a = 6.910 Å, b = 4.403 Å, c = 7.725 Å
Tb ×4 at 0.0308 0.2500 0.1813; neighbours 6 Pd at 2.85–3.79 Å, 6 Al at 3.06–3.27 Å, 6 Tb at 3.59–4.40 Å
Al ×4 at 0.1453 0.2500 0.5645; neighbours 4 Pd at 2.59–2.66 Å, 6 Tb at 3.06–3.27 Å
Pd ×4 at 0.2251 0.7500 0.3846; neighbours 4 Al at 2.59–2.66 Å, 6 Tb at 2.85–3.79 Å
Volume 58.8 Å³ per formula unit, formation energy -262 kJ/mol


Crystal structures (±0.05 eV per atom)

### Tb4Pd9Al24
Space group P-1 (No. 2), 37 atoms in the conventional cell
Cell: a = 7.480 Å, b = 7.480 Å, c = 13.090 Å, α = 84.54 °, β = 79.05 °, γ = 60.15 °
Tb ×2 at 0.4376 0.1679 0.1917
Tb ×2 at 0.7682 0.4990 0.1917
Al ×2 at 0.4821 0.8336 0.0548
Al ×2 at 0.0205 0.8333 0.4390
Al ×2 at 0.3533 0.1666 0.4408
Al ×2 at 0.6177 0.1656 0.6683
Al ×2 at 0.0557 0.5063 0.3314
Al ×2 at 0.7298 0.1600 0.3323
Al ×2 at 0.1482 0.4995 0.0550
Al ×2 at 0.8171 0.1677 0.0459
Al ×2 at 0.3134 0.5000 0.5591
Al ×2 at 0.1027 0.1642 0.8163
Al ×2 at 0.3086 0.6299 0.1851
Al ×2 at 0.1032 0.0422 0.1838
Pd ×2 at 0.3867 0.4927 0.3622
Pd ×2 at 0.1713 0.1713 1.0000
Pd ×2 at 0.2945 0.1671 0.6377
Pd ×2 at 0.0464 0.1740 0.3625
Pd ×1 at 0.5000 0.5000 0.0000
Volume 623.6 Å³ per formula unit, formation energy -28.00 eV per formula unit

### TcPdAl2
Space group Fm-3m (No. 225), 16 atoms in the conventional cell
Cell: a = 6.028 Å
Al ×8 at 0.2500 0.2500 0.2500
Tc ×4 at 0.0000 0.5000 0.0000
Pd ×4 at 0.0000 0.0000 0.0000
Volume 54.8 Å³ per formula unit, formation energy -2.64 eV per formula unit

### Ti6Pd7Al16
Space group Fm-3m (No. 225), 116 atoms in the conventional cell
Cell: a = 12.127 Å
Ti ×24 at 0.0000 0.0000 0.1759
Al ×32 at 0.6202 0.6202 0.3798
Al ×32 at 0.8390 0.8390 0.1610
Pd ×4 at 0.0000 0.0000 0.5000
Pd ×24 at 0.7500 0.7500 0.5000
Volume 445.8 Å³ per formula unit, formation energy -19.42 eV per formula unit